# Crystal structure (calculated, ±1.2 kcal/mol per atom)

LiBH4
Space group F-43m (No. 216), 24 atoms in the conventional cell
Cell: a = 5.688 Å
Li ×4 at 0.7500 0.7500 0.2500
B ×4 at 0.7500 0.2500 0.2500
H ×16 at 0.6273 0.1273 0.3727
Volume 46.0 Å³ per formula unit, formation energy -42 kcal/mol

* * *

# Crystal structures

LiB5H5
Space group P6_422 (No. 181), 66 atoms in the conventional cell
Cell: a = 6.955 Å, c = 14.613 Å
Li ×6 at 0.0000 0.5000 0.5780; neighbours 6 H at 2.00–2.17 Å, 6 B at 2.45–2.54 Å
B ×6 at 0.3471 0.6529 0.6667; neighbours 1 H at 1.19 Å, 4 B at 1.68–1.70 Å, 2 Li at 2.46 Å
B ×12 at 0.2653 0.3914 0.6330; neighbours 1 H at 1.20 Å, 5 B at 1.68–1.83 Å, 1 Li at 2.45 Å
B ×12 at 0.5098 0.6332 0.5847; neighbours 1 H at 1.19 Å, 5 B at 1.70–1.83 Å, 1 Li at 2.54 Å
H ×6 at 0.2480 0.7520 0.6667; neighbours 1 B at 1.19 Å, 2 Li at 2.17 Å
H ×12 at 0.0842 0.2689 0.6028; neighbours 1 B at 1.20 Å, 1 Li at 2.00 Å
H ×12 at 0.5382 0.7328 0.5147; neighbours 1 B at 1.19 Å, 1 Li at 2.02 Å
Volume 102.0 Å³ per formula unit, formation energy -66 kcal/mol

---

Li3BH6
Space group P1 (No. 1), 20 atoms in the conventional cell
Cell: a = 5.648 Å, b = 5.743 Å, c = 6.008 Å, α = 92.74 °, β = 90.56 °, γ = 107.33 °
Li ×1 at 0.8941 0.1318 0.8937; neighbours 5 H at 1.81–2.10 Å, 1 B at 2.40 Å
Li ×1 at 0.8591 0.0258 0.3985; neighbours 5 H at 1.77–2.26 Å, 2 B at 2.56–2.58 Å
Li ×1 at 0.3793 0.8052 0.8490; neighbours 6 H at 1.92–2.20 Å, 2 B at 2.45–2.56 Å
Li ×1 at 0.1649 0.5054 0.2127; neighbours 7 H at 1.81–2.26 Å, 2 B at 2.34–2.40 Å
Li ×1 at 0.3646 0.3035 0.7079; neighbours 5 H at 1.76–2.39 Å, 1 B at 2.47 Å
Li ×1 at 0.6370 0.4042 0.0833; neighbours 6 H at 1.88–2.36 Å, 1 B at 2.54 Å
B ×1 at 0.9889 0.7983 0.0633; neighbours 4 H at 1.21 Å, 5 Li at 2.40–2.58 Å
B ×1 at 0.4828 0.6650 0.4806; neighbours 4 H at 1.21–1.23 Å, 4 Li at 2.34–2.56 Å
H ×1 at 0.7880 0.8256 0.0240; neighbours 1 B at 1.21 Å, 2 Li at 1.89–2.36 Å
H ×1 at 0.9991 0.6199 0.9504; neighbours 1 B at 1.22 Å, 3 Li at 2.06–2.23 Å
H ×1 at 0.1573 0.9765 0.0199; neighbours 1 B at 1.21 Å, 2 Li at 2.06–2.10 Å
H ×1 at 0.5720 0.1426 0.8365; neighbours 4 Li at 1.87–2.01 Å
H ×1 at 0.8736 0.2642 0.1987; neighbours 4 Li at 1.81–1.97 Å
H ×1 at 0.0022 0.7630 0.2612; neighbours 1 B at 1.22 Å, 2 Li at 1.97–2.06 Å
H ×1 at 0.4791 0.4606 0.4059; neighbours 1 B at 1.23 Å, 3 Li at 2.09–2.20 Å
H ×1 at 0.3645 0.4910 0.9702; neighbours 4 Li at 1.86–1.96 Å
H ×1 at 0.0567 0.1342 0.6361; neighbours 3 Li at 1.76–1.81 Å
H ×1 at 0.2782 0.6473 0.5566; neighbours 1 B at 1.22 Å, 3 Li at 1.94–2.39 Å
H ×1 at 0.6458 0.7331 0.6224; neighbours 1 B at 1.21 Å, 2 Li at 2.16–2.26 Å
H ×1 at 0.5128 0.8028 0.3292; neighbours 1 B at 1.21 Å, 2 Li at 2.02–2.26 Å
Volume 92.9 Å³ per formula unit, formation energy -81 kcal/mol

---

Li2B5H5
Space group P1 (No. 1), 12 atoms in the conventional cell
Cell: a = 5.157 Å, b = 5.270 Å, c = 5.431 Å, α = 61.46 °, β = 62.05 °, γ = 61.83 °
Li ×1 at 0.4785 0.4922 0.5235; neighbours 3 H at 2.00–2.25 Å, 4 B at 2.47–2.64 Å
Li ×1 at 0.0108 0.0310 0.9727; neighbours 3 H at 2.00–2.22 Å, 4 B at 2.52–2.61 Å
B ×1 at 0.0837 0.3762 0.4427; neighbours 1 H at 1.19 Å, 3 B at 1.66 Å, 2 Li at 2.52–2.64 Å
B ×1 at 0.4531 0.2348 0.2608; neighbours 1 H at 1.20 Å, 4 B at 1.66–1.79 Å, 2 Li at 2.47–2.52 Å
B ×1 at 0.1630 0.0758 0.3607; neighbours 1 H at 1.19 Å, 4 B at 1.65–1.80 Å, 1 Li at 2.63 Å
B ×1 at 0.1579 0.4474 0.0876; neighbours 1 H at 1.19 Å, 4 B at 1.66–1.80 Å, 1 Li at 2.61 Å
B ×1 at 0.4280 0.1265 0.0317; neighbours 1 H at 1.19 Å, 3 B at 1.65–1.67 Å, 2 Li at 2.47–2.61 Å
H ×1 at 0.6820 0.2157 0.2832; neighbours 1 B at 1.20 Å, 2 Li at 2.00 Å
H ×1 at 0.0489 0.8789 0.5014; neighbours 1 B at 1.19 Å, 1 Li at 2.20 Å
H ×1 at 0.0411 0.6681 0.9156; neighbours 1 B at 1.19 Å, 1 Li at 2.00 Å
H ×1 at 0.9187 0.4878 0.6330; neighbours 1 B at 1.19 Å, 1 Li at 2.22 Å
H ×1 at 0.5823 0.0138 0.8425; neighbours 1 B at 1.19 Å, 1 Li at 2.25 Å
Volume 108.5 Å³ per formula unit, formation energy -25 kcal/mol

---

LiBH4
Space group Ama2 (No. 40), 24 atoms in the conventional cell
Cell: a = 6.226 Å, b = 5.637 Å, c = 5.620 Å
Li ×4 at 0.5000 0.0000 0.9873; neighbours 8 H at 1.96–2.37 Å, 4 B at 2.44–2.61 Å
B ×4 at 0.7500 0.7628 0.7523; neighbours 4 H at 1.21 Å, 4 Li at 2.44–2.61 Å
H ×8 at 0.5909 0.1858 0.3522; neighbours 1 B at 1.22 Å, 2 Li at 2.01–2.37 Å
H ×4 at 0.7500 0.9785 0.7455; neighbours 1 B at 1.22 Å, 2 Li at 2.07 Å
H ×4 at 0.7500 0.7045 0.5446; neighbours 1 B at 1.21 Å, 2 Li at 1.96 Å
Volume 49.3 Å³ per formula unit, formation energy -48 kcal/mol

---

Li2MgH34B4N6
Space group P4_32_12 (No. 96), 188 atoms in the conventional cell
Cell: a = 10.506 Å, c = 13.533 Å
Li ×8 at 0.4877 0.0098 0.3708; neighbours 4 H at 1.91–1.96 Å, 4 B at 2.44–2.53 Å
Mg ×4 at 0.5181 0.5181 0.5000; neighbours 6 N at 2.20–2.23 Å
B ×8 at 0.4192 0.8445 0.2519; neighbours 4 H at 1.21 Å, 2 Li at 2.44–2.47 Å
B ×8 at 0.6576 0.9400 0.4919; neighbours 4 H at 1.21 Å, 2 Li at 2.46–2.53 Å
H ×8 at 0.6800 0.6923 0.4170; neighbours 1 N at 1.01 Å
H ×8 at 0.6785 0.5714 0.3428; neighbours 1 N at 1.02 Å
H ×8 at 0.5631 0.6756 0.3406; neighbours 1 N at 1.02 Å
H ×8 at 0.3572 0.4685 0.3425; neighbours 1 N at 1.02 Å
H ×8 at 0.3579 0.3427 0.4116; neighbours 1 N at 1.02 Å
H ×8 at 0.4743 0.3665 0.3360; neighbours 1 N at 1.02 Å
H ×8 at 0.2769 0.6308 0.5102; neighbours 1 N at 1.02 Å
H ×8 at 0.3796 0.7342 0.5501; neighbours 1 N at 1.02 Å
H ×8 at 0.3606 0.7127 0.4321; neighbours 1 N at 1.02 Å
H ×8 at 0.3640 0.8696 0.1748; neighbours 1 B at 1.22 Å, 1 Li at 1.96 Å
H ×8 at 0.3591 0.8907 0.3206; neighbours 1 B at 1.22 Å, 1 Li at 1.96 Å
H ×8 at 0.5274 0.8878 0.2503; neighbours 1 B at 1.22 Å
H ×8 at 0.4237 0.7299 0.2616; neighbours 1 B at 1.21 Å
H ×8 at 0.6238 0.8860 0.5673; neighbours 1 B at 1.22 Å, 1 Li at 1.93 Å
H ×8 at 0.6280 0.0528 0.4947; neighbours 1 B at 1.23 Å
H ×8 at 0.6064 0.8881 0.4217; neighbours 1 B at 1.22 Å, 1 Li at 1.91 Å
H ×8 at 0.7721 0.9286 0.4836; neighbours 1 B at 1.21 Å
N ×8 at 0.6217 0.6261 0.3865; neighbours 3 H at 1.01 Å, 1 Mg at 2.20 Å
N ×8 at 0.4152 0.4121 0.3840; neighbours 3 H at 1.02 Å, 1 Mg at 2.21 Å
N ×8 at 0.3657 0.6660 0.4978; neighbours 3 H at 1.02 Å, 1 Mg at 2.23 Å
Volume 373.4 Å³ per formula unit, formation energy -393 kcal/mol

---

Li2MgH16B12O28
Space group P-1 (No. 2), 59 atoms in the conventional cell
Cell: a = 6.893 Å, b = 9.096 Å, c = 9.334 Å, α = 71.40 °, β = 88.26 °, γ = 68.60 °
Li ×2 at 0.7395 0.7612 0.7171; neighbours 4 O at 1.89–2.02 Å
Mg ×1 at 0.0000 0.5000 0.5000; neighbours 6 O at 2.00–2.24 Å
B ×2 at 0.8909 0.3915 0.8434; neighbours 4 O at 1.43–1.51 Å
B ×2 at 0.5144 0.4489 0.8074; neighbours 3 O at 1.36 Å
B ×2 at 0.7466 0.2907 0.6554; neighbours 4 O at 1.44–1.50 Å
B ×2 at 0.9527 0.0045 0.6734; neighbours 3 O at 1.36–1.38 Å
B ×2 at 0.1367 0.1582 0.7511; neighbours 4 O at 1.44–1.51 Å
B ×2 at 0.2205 0.1927 0.9897; neighbours 3 O at 1.35–1.37 Å
H ×2 at 0.3386 0.2668 0.6583; neighbours 1 O at 0.97 Å
H ×2 at 0.0661 0.5279 0.7675; neighbours 1 O at 0.98 Å
H ×2 at 0.6570 0.4701 0.4441; neighbours 1 O at 0.97 Å
H ×2 at 0.4902 0.0587 0.1129; neighbours 1 O at 0.98 Å
H ×2 at 0.0983 0.7733 0.6762; neighbours 1 O at 0.97 Å
H ×2 at 0.3040 0.5482 0.9305; neighbours 1 O at 0.98 Å
H ×2 at 0.4214 0.8437 0.5157; neighbours 1 O at 0.97 Å
H ×2 at 0.3599 0.8867 0.6607; neighbours 1 O at 0.97 Å
O ×2 at 0.2083 0.2655 0.6245; neighbours 1 H at 0.97 Å, 1 B at 1.47 Å, 1 Mg at 2.06 Å
O ×2 at 0.9353 0.5292 0.7286; neighbours 1 H at 0.98 Å, 1 B at 1.49 Å, 1 Li at 2.02 Å, 1 Mg at 2.24 Å
O ×2 at 0.7833 0.4001 0.5127; neighbours 1 H at 0.97 Å, 1 B at 1.46 Å, 1 Mg at 2.00 Å
O ×2 at 0.7625 0.1317 0.6452; neighbours 2 B at 1.36–1.44 Å
O ×2 at 0.1316 0.0141 0.7196; neighbours 2 B at 1.36–1.44 Å
O ×2 at 0.9147 0.2590 0.7717; neighbours 3 B at 1.50–1.51 Å
O ×2 at 0.6781 0.4512 0.8824; neighbours 2 B at 1.36–1.45 Å
O ×2 at 0.5412 0.3734 0.6985; neighbours 2 B at 1.37–1.45 Å
O ×2 at 0.2715 0.1075 0.8880; neighbours 2 B at 1.37–1.45 Å
O ×2 at 0.0346 0.3197 0.9765; neighbours 2 B at 1.35–1.43 Å
O ×2 at 0.3594 0.1503 0.1118; neighbours 1 H at 0.98 Å, 1 B at 1.37 Å, 1 Li at 2.00 Å
O ×2 at 0.9594 0.8592 0.6527; neighbours 1 H at 0.97 Å, 1 B at 1.38 Å, 1 Li at 2.01 Å
O ×2 at 0.3119 0.5224 0.8359; neighbours 1 H at 0.98 Å, 1 B at 1.37 Å
O ×2 at 0.4738 0.8156 0.6199; neighbours 2 H at 0.97 Å, 1 Li at 1.89 Å
Volume 514.0 Å³ per formula unit, formation energy -2870 kcal/mol

---

RbLiMgB4H16
Space group Aea2 (No. 41), 92 atoms in the conventional cell
Cell: a = 8.068 Å, b = 9.159 Å, c = 12.234 Å
Rb ×4 at 0.0000 0.5000 0.7014; neighbours 18 H at 2.85–3.33 Å, 8 B at 3.18–3.73 Å
Li ×4 at 0.0000 0.5000 0.3444; neighbours 8 H at 1.95–2.25 Å, 4 B at 2.41–2.55 Å
Mg ×4 at 0.0000 0.5000 0.0581; neighbours 8 H at 1.97–2.06 Å, 4 B at 2.40–2.44 Å
B ×8 at 0.6109 0.6673 0.6949; neighbours 4 H at 1.20–1.23 Å, 1 Mg at 2.44 Å, 1 Li at 2.55 Å, 2 Rb at 3.18–3.49 Å
B ×8 at 0.7554 0.4966 0.9468; neighbours 4 H at 1.21–1.23 Å, 1 Mg at 2.40 Å, 1 Li at 2.41 Å, 2 Rb at 3.59–3.73 Å
H ×8 at 0.7331 0.4271 0.8639; neighbours 1 B at 1.21 Å, 1 Li at 2.01 Å, 1 Rb at 3.01 Å
H ×8 at 0.6362 0.5679 0.9755; neighbours 1 B at 1.21 Å, 1 Li at 2.04 Å, 1 Rb at 3.04 Å
H ×8 at 0.7870 0.4067 0.0183; neighbours 1 B at 1.23 Å, 1 Mg at 1.98 Å, 1 Rb at 3.33 Å
H ×8 at 0.5237 0.1999 0.1159; neighbours 1 B at 1.23 Å, 1 Mg at 1.97 Å, 1 Rb at 2.95 Å
H ×8 at 0.5289 0.6905 0.7765; neighbours 1 B at 1.22 Å, 1 Li at 1.95 Å, 1 Rb at 2.99 Å
H ×8 at 0.7347 0.2405 0.1922; neighbours 1 B at 1.20 Å, 2 Rb at 3.04–3.07 Å
H ×8 at 0.6495 0.5379 0.6913; neighbours 1 B at 1.23 Å, 1 Mg at 2.06 Å, 1 Li at 2.25 Å, 1 Rb at 2.85 Å
H ×8 at 0.8694 0.5833 0.9314; neighbours 1 B at 1.23 Å, 1 Mg at 2.02 Å, 1 Rb at 3.10 Å
Volume 226.0 Å³ per formula unit, formation energy -178 kcal/mol

---

RbLiMnB4H16
Space group Aea2 (No. 41), 92 atoms in the conventional cell
Cell: a = 8.110 Å, b = 9.185 Å, c = 12.264 Å
Rb ×4 at 0.5000 0.5000 0.7055; neighbours 18 H at 2.87–3.32 Å, 8 B at 3.17–3.74 Å
Li ×4 at 0.5000 0.5000 0.3479; neighbours 8 H at 1.96–2.23 Å, 4 B at 2.41–2.54 Å
Mn ×4 at 0.5000 0.5000 0.0619; neighbours 8 H at 1.99–2.10 Å, 4 B at 2.43–2.47 Å
B ×8 at 0.8904 0.3309 0.7011; neighbours 4 H at 1.20–1.24 Å, 1 Mn at 2.47 Å, 1 Li at 2.54 Å, 2 Rb at 3.17–3.53 Å
B ×8 at 0.7472 0.5031 0.9506; neighbours 4 H at 1.21–1.24 Å, 1 Li at 2.41 Å, 1 Mn at 2.43 Å, 2 Rb at 3.61–3.74 Å
H ×8 at 0.9723 0.3072 0.7822; neighbours 1 B at 1.22 Å, 1 Li at 1.96 Å, 1 Rb at 2.98 Å
H ×8 at 0.8505 0.4600 0.6984; neighbours 1 B at 1.23 Å, 1 Mn at 2.10 Å, 1 Li at 2.23 Å, 1 Rb at 2.87 Å
H ×8 at 0.8649 0.4306 0.9786; neighbours 1 B at 1.21 Å, 1 Li at 2.04 Å, 1 Rb at 3.06 Å
H ×8 at 0.6326 0.4174 0.9337; neighbours 1 B at 1.24 Å, 1 Mn at 2.05 Å, 1 Rb at 3.09 Å
H ×8 at 0.9781 0.7998 0.1215; neighbours 1 B at 1.24 Å, 1 Mn at 1.99 Å, 1 Rb at 2.95 Å
H ×8 at 0.7158 0.5918 0.0235; neighbours 1 B at 1.24 Å, 1 Mn at 2.00 Å, 1 Rb at 3.32 Å
H ×8 at 0.7680 0.7570 0.1974; neighbours 1 B at 1.20 Å, 2 Rb at 3.02–3.12 Å
H ×8 at 0.7699 0.5744 0.8689; neighbours 1 B at 1.21 Å, 1 Li at 2.00 Å, 1 Rb at 3.05 Å
Volume 228.4 Å³ per formula unit, formation energy -145 kcal/mol